Mixtures of solids and their lowest-energy products at 0 K (computed, machine-learned potential)

WCl6 + Pd → PdCl2 + WCl4   -34 ± 15 kJ/mol
3 CuSe + MgSe → Cu3Se2 + MgSe2   -7 ± 20 kJ/mol
DyI3 + Hf: no products of lower energy found

---

ZWClO4 in C2/m (No. 12): Z = Gd, Tb, Dy, Ho, Er and Tm (±0.03 eV per atom)

compound  a (Å)   b (Å)  c (Å)  β (°)  volume per formula unit (Å³)  Z–O distance (Å)  formation energy (eV per formula unit)
GdWClO4   10.289  7.309  6.875  107.1  123.6                         2.32              -19.33
TbWClO4   10.252  7.273  6.850  107.2  122.0                         2.30              -19.38
DyWClO4   10.212  7.261  6.844  107.3  121.1                         2.28              -19.45
HoWClO4   10.183  7.235  6.823  107.3  120.0                         2.27              -19.48
ErWClO4   10.155  7.212  6.807  107.4  118.9                         2.26              -19.52
TmWClO4   10.130  7.184  6.794  107.5  117.9                         2.25              -19.43

---

Mixtures of solids and their lowest-energy products at 0 K

WCl6 + 2 Dy -> W + 2 DyCl3
Formation energies (eV): WCl6 -6.353; Dy 0.000; W 0.000; DyCl3 -10.495.
ΔE = 1×(0.000) + 2×(-10.495) − 1×(-6.353) − 2×(0.000) ≈ -14.64 ± 0.18 eV

LiI + TmI3: no products of lower energy found